# Crystal structures (calculated, from a machine-learned potential, ±0.03 eV/atom)

### MnP4O12
Space group P2_1/c (No. 14), 34 atoms in the conventional cell
Cell: a = 6.949 Å, b = 8.570 Å, c = 8.239 Å, β = 125.80 °
Mn ×2 at 0.5000 0.0000 0.5000; neighbours 6 O at 1.85–1.88 Å
P ×4 at 0.0494 0.5657 0.2608; neighbours 4 O at 1.45–1.61 Å
P ×4 at 0.7065 0.2432 0.8463; neighbours 4 O at 1.49–1.57 Å
O ×4 at 0.0746 0.7148 0.1559; neighbours 2 P at 1.57–1.61 Å
O ×4 at 0.1447 0.4248 0.2357; neighbours 1 P at 1.45 Å
O ×4 at 0.1998 0.0701 0.2926; neighbours 1 P at 1.52 Å, 1 Mn at 1.86 Å
O ×4 at 0.7941 0.1154 0.0075; neighbours 2 P at 1.55–1.61 Å
O ×4 at 0.5168 0.1743 0.6461; neighbours 1 P at 1.50 Å, 1 Mn at 1.88 Å
O ×4 at 0.3757 0.8867 0.6096; neighbours 1 P at 1.49 Å, 1 Mn at 1.85 Å
Volume 199.0 Å³ per formula unit, formation energy -2.217 eV/atom

### Mn3P2O8
Space group P2_1/c (No. 14), 26 atoms in the conventional cell
Cell: a = 5.231 Å, b = 6.653 Å, c = 9.917 Å, β = 116.37 °
Mn ×4 at 0.2845 0.6569 0.3734; neighbours 5 O at 2.09–2.19 Å
Mn ×2 at 0.0000 0.5000 0.0000; neighbours 6 O at 2.12–2.31 Å
P ×4 at 0.6568 0.8335 0.6938; neighbours 4 O at 1.53 Å
O ×4 at 0.3576 0.8720 0.6831; neighbours 1 P at 1.54 Å, 2 Mn at 2.09–2.12 Å
O ×4 at 0.7648 0.4849 0.1381; neighbours 1 P at 1.54 Å, 2 Mn at 2.19–2.21 Å
O ×4 at 0.1311 0.2905 0.6423; neighbours 1 P at 1.53 Å, 2 Mn at 2.14–2.31 Å
O ×4 at 0.3675 0.3438 0.4109; neighbours 1 P at 1.54 Å, 2 Mn at 2.10–2.13 Å
Volume 154.6 Å³ per formula unit, formation energy -2.497 eV/atom

### Mn2P3O10
Space group P-1 (No. 2), 30 atoms in the conventional cell
Cell: a = 7.593 Å, b = 8.124 Å, c = 8.506 Å, α = 66.54 °, β = 71.63 °, γ = 72.37 °
Mn ×2 at 0.2725 0.0933 0.2955; neighbours 5 O at 1.88–2.03 Å
Mn ×2 at 0.2424 0.5154 0.2656; neighbours 5 O at 2.01–2.40 Å
P ×2 at 0.9163 0.2655 0.1021; neighbours 4 O at 1.48–1.61 Å
P ×2 at 0.4160 0.8236 0.9096; neighbours 4 O at 1.48–1.59 Å
P ×2 at 0.8699 0.2984 0.4351; neighbours 4 O at 1.49–1.60 Å
O ×2 at 0.9116 0.7409 0.5948; neighbours 1 P at 1.55 Å, 2 Mn at 1.92–2.40 Å
O ×2 at 0.8970 0.8547 0.8695; neighbours 1 P at 1.49 Å, 1 Mn at 2.03 Å
O ×2 at 0.7923 0.1268 0.5364; neighbours 1 P at 1.50 Å, 1 Mn at 1.88 Å
O ×2 at 0.5769 0.7165 0.7961; neighbours 1 P at 1.57 Å, 2 Mn at 1.96–2.12 Å
O ×2 at 0.7733 0.1316 0.1550; neighbours 2 P at 1.59–1.61 Å
O ×2 at 0.5104 0.9979 0.1671; neighbours 1 P at 1.53 Å, 1 Mn at 1.91 Å
O ×2 at 0.6137 0.2761 0.8993; neighbours 1 P at 1.48 Å, 1 Mn at 2.07 Å
O ×2 at 0.7858 0.4543 0.5035; neighbours 1 P at 1.49 Å, 1 Mn at 2.01 Å
O ×2 at 0.9045 0.4049 0.9270; neighbours 1 P at 1.48 Å, 1 Mn at 2.05 Å
O ×2 at 0.8252 0.3656 0.2448; neighbours 2 P at 1.59 Å
Volume 223.6 Å³ per formula unit, formation energy -2.351 eV/atom

### Mn3P2O8
Space group P2_1/c (No. 14), 156 atoms in the conventional cell
Cell: a = 8.925 Å, b = 10.021 Å, c = 21.423 Å, β = 105.25 °
Mn ×4 at 0.8042 0.2044 0.7035; neighbours 6 O at 2.12–2.34 Å
Mn ×4 at 0.5793 0.9182 0.7832; neighbours 5 O at 2.10–2.21 Å
Mn ×4 at 0.2061 0.6059 0.6056; neighbours 5 O at 2.09–2.21 Å
Mn ×4 at 0.1483 0.6180 0.4248; neighbours 5 O at 2.07–2.27 Å
Mn ×4 at 0.8775 0.7215 0.1420; neighbours 5 O at 2.11–2.19 Å
Mn ×4 at 0.4993 0.2837 0.5422; neighbours 5 O at 2.02–2.15 Å
Mn ×4 at 0.5224 0.1129 0.4166; neighbours 5 O at 2.09–2.18 Å
Mn ×4 at 0.8002 0.8884 0.2582; neighbours 6 O at 2.12–2.38 Å
Mn ×4 at 0.1261 0.4058 0.0598; neighbours 6 O at 2.08–2.41 Å
P ×4 at 0.7767 0.1292 0.3272; neighbours 4 O at 1.53 Å
P ×4 at 0.2382 0.5554 0.9388; neighbours 4 O at 1.53–1.55 Å
P ×4 at 0.8716 0.6470 0.4995; neighbours 4 O at 1.52–1.55 Å
P ×4 at 0.0666 0.4327 0.7176; neighbours 4 O at 1.53 Å
P ×4 at 0.5722 0.9251 0.1057; neighbours 4 O at 1.53 Å
P ×4 at 0.5216 0.8550 0.3312; neighbours 4 O at 1.53 Å
O ×4 at 0.6074 0.1073 0.5170; neighbours 1 P at 1.54 Å, 2 Mn at 2.09–2.15 Å
O ×4 at 0.0328 0.9473 0.2565; neighbours 1 P at 1.54 Å, 2 Mn at 2.12–2.17 Å
O ×4 at 0.8269 0.9991 0.9831; neighbours 1 P at 1.53 Å, 2 Mn at 2.13–2.27 Å
O ×4 at 0.1218 0.7632 0.6929; neighbours 1 P at 1.54 Å, 2 Mn at 2.17–2.22 Å
O ×4 at 0.6606 0.4231 0.7660; neighbours 1 P at 1.53 Å, 2 Mn at 2.12–2.29 Å
O ×4 at 0.5557 0.0295 0.8631; neighbours 1 P at 1.54 Å, 2 Mn at 2.10–2.19 Å
O ×4 at 0.3005 0.6973 0.1247; neighbours 1 P at 1.54 Å, 2 Mn at 2.14–2.17 Å
O ×4 at 0.6269 0.4598 0.5695; neighbours 1 P at 1.54 Å, 2 Mn at 2.10–2.13 Å
O ×4 at 0.6136 0.5643 0.8896; neighbours 1 P at 1.53 Å, 2 Mn at 2.10–2.31 Å
O ×4 at 0.1445 0.3191 0.7626; neighbours 1 P at 1.54 Å, 2 Mn at 2.14–2.21 Å
O ×4 at 0.4347 0.7586 0.8548; neighbours 1 P at 1.54 Å, 2 Mn at 2.14–2.24 Å
O ×4 at 0.7234 0.9320 0.5978; neighbours 1 P at 1.55 Å, 2 Mn at 2.11–2.18 Å
O ×4 at 0.3946 0.5612 0.7860; neighbours 1 P at 1.53 Å, 2 Mn at 2.12–2.34 Å
O ×4 at 0.7121 0.6324 0.6565; neighbours 1 P at 1.54 Å, 2 Mn at 2.12–2.16 Å
O ×4 at 0.1196 0.9895 0.6435; neighbours 1 P at 1.54 Å, 2 Mn at 2.09–2.38 Å
O ×4 at 0.0905 0.8837 0.8245; neighbours 1 P at 1.53 Å, 2 Mn at 2.07–2.18 Å
O ×4 at 0.1701 0.8306 0.3926; neighbours 1 P at 1.53 Å, 2 Mn at 2.16–2.26 Å
O ×4 at 0.5038 0.6860 0.5574; neighbours 1 P at 1.53 Å, 2 Mn at 2.12–2.15 Å
O ×4 at 0.6326 0.7103 0.7958; neighbours 1 P at 1.54 Å, 2 Mn at 2.12–2.14 Å
O ×4 at 0.1239 0.5195 0.9782; neighbours 1 P at 1.53 Å, 2 Mn at 2.08–2.29 Å
O ×4 at 0.8259 0.5314 0.3254; neighbours 1 P at 1.54 Å, 2 Mn at 2.09–2.21 Å
O ×4 at 0.0251 0.2051 0.0415; neighbours 1 P at 1.54 Å, 2 Mn at 2.07–2.20 Å
O ×4 at 0.2666 0.2418 0.0153; neighbours 1 P at 1.52 Å, 2 Mn at 2.02–2.41 Å
O ×4 at 0.9559 0.8465 0.0727; neighbours 1 P at 1.55 Å, 2 Mn at 2.19–2.21 Å
Volume 154.1 Å³ per formula unit, formation energy -2.497 eV/atom

* * *

Mn3P4O14
Space group P-1 (No. 2), 42 atoms in the conventional cell
Cell: a = 5.241 Å, b = 6.414 Å, c = 16.173 Å, α = 86.78 °, β = 85.80 °, γ = 73.04 °
Mn ×2 at 0.1728 0.3095 0.5816
Mn ×2 at 0.9128 0.3247 0.1919
Mn ×2 at 0.2330 0.9425 0.3334
P ×2 at 0.4765 0.1659 0.0990
P ×2 at 0.2909 0.7943 0.5376
P ×2 at 0.6229 0.6022 0.6788
P ×2 at 0.2060 0.1591 0.7826
O ×2 at 0.8224 0.7540 0.8948
O ×2 at 0.3544 0.1762 0.6995
O ×2 at 0.4301 0.9189 0.9931
O ×2 at 0.4393 0.0459 0.8434
O ×2 at 0.1898 0.6226 0.3372
O ×2 at 0.5852 0.1607 0.5467
O ×2 at 0.5541 0.7073 0.5887
O ×2 at 0.0311 0.0060 0.7785
O ×2 at 0.0611 0.3762 0.8187
O ×2 at 0.7663 0.7453 0.7162
O ×2 at 0.3586 0.6006 0.7219
O ×2 at 0.1152 0.9959 0.5799
O ×2 at 0.3687 0.6804 0.8888
O ×2 at 0.8537 0.3777 0.4638
Volume 259.1 Å³ per formula unit, formation energy -2.363 eV/atom

---

MnPO4
Space group Pc (No. 7), 24 atoms in the conventional cell
Cell: a = 7.759 Å, b = 4.737 Å, c = 9.192 Å, β = 112.00 °
Mn ×2 at 0.6760 0.6078 0.1653
Mn ×2 at 0.1320 0.2203 0.2822
P ×2 at 0.7450 0.2013 0.0050
P ×2 at 0.2579 0.2947 0.6386
O ×2 at 0.7452 0.1086 0.5320
O ×2 at 0.8798 0.3553 0.1621
O ×2 at 0.1153 0.7910 0.9780
O ×2 at 0.4530 0.7802 0.1506
O ×2 at 0.2075 0.1508 0.7676
O ×2 at 0.2472 0.6174 0.6612
O ×2 at 0.8085 0.2721 0.8717
O ×2 at 0.5664 0.6396 0.4940
Volume 78.3 Å³ per formula unit, formation energy -2.232 eV/atom

---

MnPO4
Space group P-1 (No. 2), 36 atoms in the conventional cell
Cell: a = 7.045 Å, b = 8.152 Å, c = 8.184 Å, α = 119.33 °, β = 91.26 °, γ = 92.07 °
Mn ×1 at 0.0000 0.0000 0.0000
Mn ×1 at 0.5000 0.0000 0.0000
Mn ×2 at 0.0483 0.3290 0.6714
Mn ×2 at 0.4440 0.3349 0.6539
P ×2 at 0.7462 0.0331 0.3541
P ×2 at 0.7622 0.6330 0.6712
P ×2 at 0.2518 0.6774 0.0486
O ×2 at 0.2157 0.1590 0.2016
O ×2 at 0.2354 0.4068 0.5381
O ×2 at 0.9244 0.1653 0.4486
O ×2 at 0.5665 0.1311 0.4301
O ×2 at 0.5713 0.5560 0.6947
O ×2 at 0.9243 0.5378 0.7146
O ×2 at 0.2402 0.1403 0.6087
O ×2 at 0.2686 0.8106 0.9713
O ×2 at 0.2173 0.4727 0.8859
O ×2 at 0.7531 0.9564 0.1454
O ×2 at 0.9146 0.2569 0.8152
O ×2 at 0.5666 0.3124 0.8433
Volume 68.2 Å³ per formula unit, formation energy -2.272 eV/atom

---

MnP2O7
Space group P2_1/c (No. 14), 40 atoms in the conventional cell
Cell: a = 6.685 Å, b = 8.529 Å, c = 9.260 Å, β = 106.13 °
Mn ×4 at 0.8208 0.4326 0.6919
P ×4 at 0.0334 0.2120 0.9647
P ×4 at 0.5970 0.7620 0.7706
O ×4 at 0.3909 0.3819 0.8548
O ×4 at 0.0386 0.1359 0.3846
O ×4 at 0.3746 0.7824 0.7721
O ×4 at 0.0025 0.5715 0.6411
O ×4 at 0.1187 0.7833 0.9405
O ×4 at 0.3405 0.0995 0.7575
O ×4 at 0.2624 0.3221 0.5737
Volume 126.8 Å³ per formula unit, formation energy -2.054 eV/atom